Crystal structures (computed, ±1.2 kcal/mol per atom)

Y2Au2In
Space group P4/mbm (No. 127), 10 atoms in the conventional cell
Cell: a = 7.786 Å, c = 3.743 Å
Y ×4; neighbours 6 Au at 2.90–3.00 Å, 4 In at 3.44 Å, 7 Y at 3.74–4.09 Å
In ×2; neighbours 4 Au at 3.06 Å, 8 Y at 3.44 Å
Au ×4; neighbours 1 Au at 2.82 Å, 6 Y at 2.90–3.00 Å, 2 In at 3.06 Å
Volume 113.4 Å³ per formula unit, formation energy -100 kcal/mol
Same arrangement of atoms: MgEr2Cu2, MgCe2Cu2, Er2Pd2Cd, MgDy2Ni2

MgZn2Mn4S8
Space group P1 (No. 1), 15 atoms in the conventional cell
Cell: a = 7.034 Å, b = 7.113 Å, c = 7.569 Å, α = 117.32 °, β = 117.21 °, γ = 90.29 °
Mg ×1; neighbours 5 S at 2.42–2.58 Å
Mn ×1; neighbours 6 S at 2.48–2.98 Å
Mn ×1; neighbours 4 S at 2.35–2.42 Å, 1 Mn at 2.79 Å
Mn ×1; neighbours 6 S at 2.37–3.07 Å
Mn ×1; neighbours 5 S at 2.34–2.50 Å, 1 Mn at 2.79 Å
Zn ×1; neighbours 4 S at 2.28–2.49 Å
Zn ×1; neighbours 4 S at 2.34–2.40 Å
S ×1; neighbours 1 Zn at 2.30 Å, 2 Mn at 2.36–2.60 Å, 1 Mg at 2.47 Å
S ×1; neighbours 3 Mn at 2.35–2.55 Å, 1 Zn at 2.49 Å
S ×1; neighbours 1 Zn at 2.28 Å, 2 Mn at 2.34–2.52 Å, 1 Mg at 2.44 Å
S ×1; neighbours 3 Mn at 2.36–2.50 Å, 1 Zn at 2.39 Å
S ×1; neighbours 1 Zn at 2.38 Å, 3 Mn at 2.42–3.07 Å, 1 Mg at 2.58 Å
S ×1; neighbours 1 Zn at 2.40 Å, 3 Mn at 2.40–2.52 Å
S ×1; neighbours 1 Zn at 2.37 Å, 3 Mn at 2.41–2.98 Å, 1 Mg at 2.57 Å
S ×1; neighbours 1 Zn at 2.34 Å, 2 Mn at 2.37–2.48 Å, 1 Mg at 2.42 Å
Volume 287.9 Å³ per formula unit, formation energy -338 kcal/mol